# Crystal structures (calculated, ±5 kJ/mol per atom)

### Li2CuCO4
Space group P2_1/c (No. 14), 32 atoms in the conventional cell
Cell: a = 6.667 Å, b = 4.849 Å, c = 10.584 Å, β = 95.73 °
Li ×4 at 0.1263 0.1638 0.7874; neighbours 4 O at 1.92–1.96 Å
Li ×4 at 0.2185 0.3185 0.5683; neighbours 4 O at 1.85–2.07 Å
Cu ×4 at 0.5506 0.3095 0.8317; neighbours 3 O at 1.82–1.91 Å
C ×4 at 0.1737 0.6735 0.9340; neighbours 3 O at 1.27–1.30 Å
O ×4 at 0.0545 0.8104 0.8545; neighbours 1 C at 1.28 Å, 3 Li at 1.93–2.07 Å
O ×4 at 0.1906 0.4143 0.9257; neighbours 1 C at 1.27 Å, 2 Li at 1.88–1.92 Å
O ×4 at 0.2756 0.6909 0.5245; neighbours 1 C at 1.30 Å, 1 Cu at 1.91 Å, 1 Li at 1.91 Å
O ×4 at 0.3717 0.1675 0.7068; neighbours 2 Cu at 1.82–1.87 Å, 2 Li at 1.85–1.92 Å
Volume 85.1 Å³ per formula unit, formation energy -1292 kJ/mol

### LiMnF3
Space group Pnma (No. 62), 20 atoms in the conventional cell
Cell: a = 5.958 Å, b = 8.602 Å, c = 5.525 Å
Li ×4 at 0.7077 0.2500 0.1981; neighbours 4 F at 1.85–1.94 Å
Mn ×4 at 0.5000 0.5000 0.5000; neighbours 6 F at 2.09–2.16 Å
F ×8 at 0.7040 0.0346 0.1968; neighbours 1 Li at 1.85 Å, 2 Mn at 2.09 Å
F ×4 at 0.9945 0.2500 0.0358; neighbours 2 Li at 1.93 Å, 2 Mn at 2.16 Å
Volume 70.8 Å³ per formula unit, formation energy -1428 kJ/mol

### MgCd3
Space group P6_3/mmc (No. 194), 8 atoms in the conventional cell
Cell: a = 6.172 Å, c = 4.995 Å
Mg ×2 at 0.6667 0.3333 0.7500; neighbours 12 Cd at 3.06–3.09 Å
Cd ×6 at 0.6651 0.8325 0.7500; neighbours 4 Mg at 3.06–3.09 Å, 8 Cd at 3.07–3.10 Å
Volume 82.4 Å³ per formula unit, formation energy -22 kJ/mol

### WO3
Space group P2_12_12_1 (No. 19), 16 atoms in the conventional cell
Cell: a = 5.170 Å, b = 5.284 Å, c = 7.642 Å
W ×4 at 0.7246 0.9954 0.4629; neighbours 6 O at 1.76–2.15 Å
O ×4 at 0.1781 0.5094 0.2569; neighbours 2 W at 1.76–2.15 Å
O ×4 at 0.9635 0.2919 0.9621; neighbours 2 W at 1.80–2.02 Å
O ×4 at 0.9624 0.2822 0.5371; neighbours 2 W at 1.79–2.03 Å
Volume 52.2 Å³ per formula unit, formation energy -851 kJ/mol


# Crystal structures (±0.05 eV per atom)

### Tl2Ba2Zn3Cu4O12
Space group I-4m2 (No. 119), 46 atoms in the conventional cell
Cell: a = 3.631 Å, c = 45.428 Å
Ba ×4 at 0.5000 0.0000 0.4079; neighbours 9 O at 2.50–3.49 Å
Tl ×4 at 0.0000 0.5000 0.4741; neighbours 6 O at 1.99–2.58 Å
Zn ×4 at 0.5000 0.0000 0.3226; neighbours 4 O at 2.02–2.06 Å
Zn ×2 at 0.0000 0.5000 0.7500; neighbours 4 O at 2.04 Å
Cu ×4 at 0.0000 0.5000 0.2859; neighbours 4 O at 1.95 Å
Cu ×4 at 0.5000 0.0000 0.6442; neighbours 4 O at 1.92 Å
O ×4 at 0.5000 0.5000 0.6298; neighbours 2 Cu at 1.93 Å, 2 Ba at 2.50 Å
O ×4 at 0.0000 0.0000 0.2704; neighbours 2 Cu at 1.95 Å, 2 Zn at 2.04 Å
O ×4 at 0.5000 0.0000 0.4804; neighbours 5 Tl at 2.07–2.58 Å, 1 Ba at 3.29 Å
O ×4 at 0.0000 0.0000 0.3423; neighbours 2 Cu at 1.92 Å, 2 Zn at 2.02 Å, 2 Ba at 3.49 Å
O ×4 at 0.5000 0.0000 0.5697; neighbours 1 Tl at 1.99 Å, 4 Ba at 2.76 Å
O ×4 at 0.5000 0.5000 0.3014; neighbours 2 Cu at 1.95 Å, 2 Zn at 2.06 Å
Volume 299.4 Å³ per formula unit, formation energy -31.46 eV per formula unit

---

### YbAl2Ge2
Space group P-3m1 (No. 164), 5 atoms in the conventional cell
Cell: a = 4.174 Å, c = 6.954 Å
Yb ×1 at 0.0000 0.0000 0.0000; neighbours 6 Ge at 3.00 Å, 6 Al at 3.51 Å, 6 Yb at 4.17 Å
Al ×2 at 0.6667 0.3333 0.3674; neighbours 4 Ge at 2.53–2.62 Å, 3 Yb at 3.51 Å
Ge ×2 at 0.6667 0.3333 0.7440; neighbours 4 Al at 2.53–2.62 Å, 3 Yb at 3.00 Å
Volume 104.9 Å³ per formula unit, formation energy -2.31 eV per formula unit

---

### Na2HgPb
Space group Cmcm (No. 63), 16 atoms in the conventional cell
Cell: a = 9.558 Å, b = 7.828 Å, c = 5.946 Å
Na ×8 at 0.6837 0.6629 0.7500; neighbours 4 Pb at 3.23–3.46 Å, 4 Hg at 3.50–3.60 Å, 7 Na at 3.51–4.11 Å
Hg ×4 at 0.5000 0.0000 0.5000; neighbours 2 Pb at 2.89 Å, 2 Hg at 2.97 Å, 8 Na at 3.50–3.60 Å
Pb ×4 at 0.5000 0.3171 0.7500; neighbours 2 Hg at 2.89 Å, 8 Na at 3.23–3.46 Å
Volume 111.2 Å³ per formula unit, formation energy -0.86 eV per formula unit

---

### Ba3MgMnNb2O9
Space group Cm (No. 8), 32 atoms in the conventional cell
Cell: a = 10.390 Å, b = 5.727 Å, c = 7.726 Å, β = 99.57 °
Ba ×2 at 0.2196 0.5000 0.2673; neighbours 10 O at 2.60–3.15 Å
Ba ×2 at 0.2801 0.0000 0.6878; neighbours 10 O at 2.73–3.25 Å
Ba ×2 at 0.0131 0.0000 0.0228; neighbours 11 O at 2.69–3.07 Å
Mg ×2 at 0.0345 0.5000 0.5113; neighbours 5 O at 2.02–2.16 Å
Mn ×2 at 0.4533 0.5000 0.5413; neighbours 5 O at 2.02–2.36 Å
Nb ×2 at 0.1507 0.5000 0.8487; neighbours 6 O at 2.06–2.18 Å
Nb ×2 at 0.3605 0.0000 0.1589; neighbours 6 O at 1.90–2.10 Å
O ×4 at 0.4584 0.7614 0.3312; neighbours 1 Mg at 2.02 Å, 1 Nb at 2.06 Å, 1 Mn at 2.22 Å, 3 Ba at 2.87–3.15 Å
O ×2 at 0.2187 0.0000 0.2849; neighbours 1 Nb at 1.90 Å, 4 Ba at 2.69–3.07 Å
O ×2 at 0.2414 0.5000 0.6140; neighbours 1 Mg at 2.16 Å, 1 Nb at 2.18 Å, 1 Mn at 2.36 Å, 3 Ba at 2.65–2.93 Å
O ×4 at 0.0287 0.7396 0.7046; neighbours 1 Mn at 2.02 Å, 1 Mg at 2.04 Å, 1 Nb at 2.06 Å, 3 Ba at 2.90–3.03 Å
O ×4 at 0.2686 0.7488 0.9860; neighbours 2 Nb at 2.06–2.08 Å, 4 Ba at 2.72–3.07 Å
O ×2 at 0.0176 0.5000 0.0194; neighbours 2 Nb at 2.06–2.10 Å, 4 Ba at 2.60–3.25 Å
Volume 226.6 Å³ per formula unit, formation energy -44.13 eV per formula unit

---

### TbTiFe11C
Space group Imm2 (No. 44), 28 atoms in the conventional cell
Cell: a = 4.844 Å, b = 8.572 Å, c = 8.507 Å
Tb ×2 at 0.0000 0.5000 0.0067; neighbours 2 C at 2.42 Å, 19 Fe at 2.97–3.30 Å, 1 Ti at 3.17 Å, 2 Tb at 4.84 Å
Ti ×2 at 0.0000 0.5000 0.6342; neighbours 13 Fe at 2.37–2.94 Å, 1 Tb at 3.17 Å
Fe ×2 at 0.5000 0.5000 0.2258; neighbours 1 C at 1.91 Å, 10 Fe at 2.46–2.71 Å, 2 Tb at 3.06 Å
Fe ×2 at 0.5000 0.5000 0.7771; neighbours 1 C at 1.91 Å, 8 Fe at 2.48–2.67 Å, 2 Ti at 2.71 Å, 2 Tb at 3.11 Å
Fe ×4 at 0.0000 0.2207 0.4979; neighbours 1 C at 1.89 Å, 9 Fe at 2.44–2.71 Å, 1 Ti at 2.66 Å, 2 Tb at 3.07 Å
Fe ×8 at 0.7510 0.2520 0.2508; neighbours 9 Fe at 2.41–2.63 Å, 1 Ti at 2.67 Å, 2 Tb at 3.21–3.30 Å
Fe ×2 at 0.0000 0.5000 0.3561; neighbours 1 Ti at 2.37 Å, 12 Fe at 2.60–2.97 Å, 1 Tb at 2.97 Å
Fe ×4 at 0.5000 0.6414 0.4998; neighbours 11 Fe at 2.42–2.97 Å, 2 Ti at 2.94 Å, 1 Tb at 3.07 Å
C ×2 at 0.5000 0.5000 0.0016; neighbours 4 Fe at 1.89–1.91 Å, 2 Tb at 2.42 Å
Volume 176.6 Å³ per formula unit, formation energy -0.85 eV per formula unit

---

### LiSr2H8O6
Space group Pm (No. 6), 17 atoms in the conventional cell
Cell: a = 6.187 Å, b = 3.554 Å, c = 9.318 Å, β = 103.87 °
Sr ×1 at 0.6598 0.0000 0.2537; neighbours 8 O at 2.57–2.85 Å
Sr ×1 at 0.2679 0.0000 0.8913; neighbours 5 O at 2.46–2.57 Å
Li ×1 at 0.5507 0.0000 0.5375; neighbours 3 O at 1.98–2.11 Å
H ×2 at 0.1149 0.2120 0.1893; neighbours 1 O at 0.99 Å
H ×2 at 0.9284 0.7871 0.6108; neighbours 1 O at 0.99 Å
H ×1 at 0.0328 0.5000 0.3758; neighbours 1 O at 0.96 Å
H ×1 at 0.8712 0.5000 0.7888; neighbours 1 O at 0.97 Å
H ×1 at 0.3514 0.5000 0.3682; neighbours 1 O at 0.96 Å
H ×1 at 0.6319 0.5000 0.9881; neighbours 1 O at 0.97 Å
O ×1 at 0.1872 0.0000 0.1494; neighbours 2 H at 0.99 Å, 2 Sr at 2.57–2.85 Å
O ×1 at 0.8729 0.0000 0.5443; neighbours 2 H at 0.99 Å, 1 Li at 1.98 Å, 1 Sr at 2.71 Å
O ×1 at 0.9641 0.5000 0.2714; neighbours 1 H at 0.96 Å, 2 Sr at 2.57 Å
O ×1 at 0.0171 0.5000 0.7664; neighbours 1 H at 0.97 Å, 2 Sr at 2.46 Å
O ×1 at 0.5092 0.5000 0.4118; neighbours 1 H at 0.96 Å, 2 Li at 2.11 Å, 2 Sr at 2.62 Å
O ×1 at 0.5179 0.5000 0.0438; neighbours 1 H at 0.97 Å, 4 Sr at 2.55–2.63 Å
Volume 198.9 Å³ per formula unit, formation energy -26.61 eV per formula unit

---

### MoB4
Space group Cm (No. 8), 40 atoms in the conventional cell
Cell: a = 9.661 Å, b = 5.089 Å, c = 6.539 Å, β = 90.24 °
B ×4 at 0.3151 0.3276 0.5039; neighbours 4 B at 1.75–1.81 Å, 4 Mo at 2.30–2.86 Å
B ×4 at 0.1475 0.8291 0.4785; neighbours 4 B at 1.74–1.86 Å, 4 Mo at 2.34–2.58 Å
B ×4 at 0.4776 0.8316 0.5210; neighbours 4 B at 1.71–1.88 Å, 4 Mo at 2.34–2.45 Å
B ×4 at 0.1842 0.1726 0.0056; neighbours 4 B at 1.76–1.82 Å, 4 Mo at 2.29–2.86 Å
B ×4 at 0.3520 0.6712 0.9775; neighbours 4 B at 1.74–1.85 Å, 4 Mo at 2.36–2.54 Å
B ×4 at 0.0220 0.6683 0.0201; neighbours 4 B at 1.71–1.89 Å, 4 Mo at 2.34–2.45 Å
B ×4 at 0.3525 0.8314 0.7399; neighbours 4 B at 1.72–1.88 Å, 2 Mo at 2.42–2.48 Å
B ×4 at 0.1482 0.6687 0.2414; neighbours 4 B at 1.72–1.89 Å, 2 Mo at 2.42–2.49 Å
Mo ×2 at 0.3380 0.0000 0.2379; neighbours 14 B at 2.29–2.58 Å, 3 Mo at 2.85–3.57 Å
Mo ×2 at 0.1642 0.5000 0.7399; neighbours 14 B at 2.30–2.54 Å, 3 Mo at 2.86–3.55 Å
Mo ×2 at 0.4693 0.5000 0.2736; neighbours 14 B at 2.30–2.86 Å, 5 Mo at 2.85–3.57 Å
Mo ×2 at 0.0306 0.0000 0.7727; neighbours 14 B at 2.30–2.86 Å, 5 Mo at 2.86–3.55 Å
Volume 40.2 Å³ per formula unit, formation energy 0.27 eV per formula unit

---

### Li2LaIn
Space group Fm-3m (No. 225), 16 atoms in the conventional cell
Cell: a = 7.056 Å
Li ×8 at 0.2500 0.2500 0.7500; neighbours 4 In at 3.06 Å, 4 La at 3.06 Å
La ×4 at 0.0000 0.0000 0.5000; neighbours 8 Li at 3.06 Å, 6 In at 3.53 Å, 12 La at 4.99 Å
In ×4 at 0.5000 0.0000 0.5000; neighbours 8 Li at 3.06 Å, 6 La at 3.53 Å
Volume 87.8 Å³ per formula unit, formation energy -1.49 eV per formula unit